Relaxed crystal structures (calculated, ±1.2 kcal/mol per atom)

### Hf4Fe
Space group I-42d (No. 122), 20 atoms in the conventional cell
Cell: a = 7.743 Å, c = 6.892 Å
Hf ×16 at 0.7996 0.5317 0.5938; neighbours 2 Fe at 2.42–2.84 Å, 12 Hf at 3.09–3.95 Å
Fe ×4 at 0.0000 0.5000 0.2500; neighbours 8 Hf at 2.42–2.84 Å
Volume 103.3 Å³ per formula unit, formation energy 9 kcal/mol

### MoWTe2SeS
Space group P3m1 (No. 156), 12 atoms in the conventional cell
Cell: a = 3.352 Å, c = 36.814 Å
Te ×1 at 0.6667 0.3333 0.3306; neighbours 3 Mo at 2.69 Å
Te ×1 at 0.0000 0.0000 0.4233; neighbours 3 W at 2.69 Å
Te ×1 at 0.0000 0.0000 0.5250; neighbours 3 W at 2.69 Å
Te ×1 at 0.6667 0.3333 0.2292; neighbours 3 Mo at 2.69 Å
Mo ×1 at 0.6667 0.3333 0.0962; neighbours 6 Se at 2.54 Å
Mo ×1 at 0.0000 0.0000 0.2799; neighbours 6 Te at 2.69 Å, 6 Mo at 3.35 Å
W ×1 at 0.6667 0.3333 0.4742; neighbours 6 Te at 2.69 Å, 6 W at 3.35 Å
W ×1 at 0.0000 0.0000 0.6527; neighbours 6 S at 2.45 Å
Se ×1 at 0.0000 0.0000 0.0516; neighbours 3 Mo at 2.54 Å
Se ×1 at 0.0000 0.0000 0.1408; neighbours 3 Mo at 2.54 Å
S ×1 at 0.6667 0.3333 0.6936; neighbours 3 W at 2.45 Å
S ×1 at 0.6667 0.3333 0.6118; neighbours 3 W at 2.45 Å
Volume 179.1 Å³ per formula unit, formation energy -63 kcal/mol